## Relaxed crystal structures (calculated, ±3 kJ/mol per atom)

### InSnCl3
Space group R-3 (No. 148), 30 atoms in the conventional cell
Cell: a = 8.133 Å, c = 16.107 Å
In ×6 at 0.3333 0.6667 0.5561; neighbours 6 Cl at 3.07–3.16 Å
Sn ×6 at 0.3333 0.6667 0.3134; neighbours 6 Cl at 2.58–3.25 Å
Cl ×18 at 0.3329 0.9150 0.4126; neighbours 2 Sn at 2.58–3.25 Å, 2 In at 3.07–3.16 Å
Volume 153.8 Å³ per formula unit, formation energy -508 kJ/mol

### InSnCl3
Space group P1 (No. 1), 40 atoms in the conventional cell
Cell: a = 11.390 Å, b = 11.391 Å, c = 11.483 Å, α = 117.71 °, β = 117.63 °, γ = 92.99 °
In ×1 at 0.0085 0.5048 0.5108; neighbours 6 Cl at 3.16–3.39 Å
In ×1 at 0.4969 0.9961 0.4931; neighbours 6 Cl at 3.17–3.41 Å
In ×1 at 0.6539 0.6600 0.6697; neighbours 7 Cl at 2.87–3.39 Å
In ×1 at 0.4676 0.1431 0.9888; neighbours 6 Cl at 2.91–3.40 Å
In ×1 at 0.1413 0.4626 0.9798; neighbours 5 Cl at 2.94–3.40 Å
In ×1 at 0.0231 0.0195 0.6765; neighbours 6 Cl at 2.83–3.32 Å
In ×1 at 0.5096 0.8270 0.9665; neighbours 4 Cl at 2.91–3.32 Å
In ×1 at 0.8423 0.5251 0.9881; neighbours 5 Cl at 2.87–3.34 Å
Sn ×1 at 0.6764 0.6751 0.2958; neighbours 5 Cl at 2.58–3.39 Å
Sn ×1 at 0.3534 0.3426 0.7346; neighbours 7 Cl at 2.61–3.35 Å
Sn ×1 at 0.1453 0.8379 0.9876; neighbours 5 Cl at 2.58–3.28 Å
Sn ×1 at 0.8333 0.1338 0.9670; neighbours 5 Cl at 2.58–3.33 Å
Sn ×1 at 0.7058 0.2604 0.4773; neighbours 4 Cl at 2.55–3.17 Å
Sn ×1 at 0.2449 0.7220 0.4590; neighbours 5 Cl at 2.58–3.19 Å
Sn ×1 at 0.9655 0.0120 0.3192; neighbours 5 Cl at 2.52–3.23 Å
Sn ×1 at 0.3132 0.3464 0.3292; neighbours 6 Cl at 2.57–3.38 Å
Cl ×1 at 0.9496 0.5898 0.7773; neighbours 1 Sn at 2.61 Å, 3 In at 3.16–3.32 Å
Cl ×1 at 0.8088 0.1514 0.2437; neighbours 3 Sn at 2.57–3.23 Å
Cl ×1 at 0.4102 0.6403 0.3659; neighbours 2 Sn at 2.58–3.24 Å, 2 In at 3.19–3.40 Å
Cl ×1 at 0.3096 0.0777 0.6413; neighbours 1 Sn at 2.62 Å, 2 In at 3.19–3.23 Å
Cl ×1 at 0.6423 0.4130 0.3666; neighbours 1 Sn at 2.55 Å, 2 In at 3.24–3.34 Å
Cl ×1 at 0.0902 0.3102 0.6435; neighbours 2 Sn at 2.61–3.20 Å, 2 In at 3.14–3.18 Å
Cl ×1 at 0.5836 0.9432 0.7650; neighbours 1 Sn at 2.60 Å, 3 In at 3.17–3.40 Å
Cl ×1 at 0.1540 0.7825 0.2474; neighbours 2 Sn at 2.60–3.28 Å, 2 In at 3.33–3.40 Å
Cl ×1 at 0.0908 0.4458 0.2465; neighbours 3 Sn at 2.69–3.33 Å, 1 In at 3.37 Å
Cl ×1 at 0.1845 0.8288 0.7798; neighbours 1 Sn at 2.58 Å, 3 In at 3.17–3.32 Å
Cl ×1 at 0.5810 0.3454 0.6277; neighbours 3 Sn at 2.61–3.38 Å, 3 In at 3.20–3.41 Å
Cl ×1 at 0.7156 0.9269 0.3559; neighbours 2 Sn at 2.58–3.23 Å, 1 In at 3.31 Å
Cl ×1 at 0.3343 0.5678 0.6290; neighbours 2 In at 3.05–3.21 Å, 3 Sn at 3.06–3.29 Å
Cl ×1 at 0.9294 0.7058 0.3607; neighbours 2 Sn at 2.58–3.19 Å, 3 In at 3.32–3.39 Å
Cl ×1 at 0.4550 0.0875 0.2482; neighbours 2 Sn at 2.57–3.28 Å, 2 In at 3.28–3.38 Å
Cl ×1 at 0.8225 0.1817 0.7640; neighbours 1 Sn at 2.58 Å, 2 In at 3.20–3.24 Å
Cl ×1 at 0.1762 0.1718 0.3504; neighbours 3 Sn at 2.63–3.27 Å
Cl ×1 at 0.8200 0.8232 0.6352; neighbours 2 In at 2.83–2.87 Å, 1 Sn at 2.90 Å
Cl ×1 at 0.7060 0.3133 0.0210; neighbours 1 Sn at 2.58 Å, 2 In at 3.02–3.06 Å
Cl ×1 at 0.3209 0.7036 0.0270; neighbours 1 Sn at 2.58 Å, 2 In at 3.00 Å
Cl ×1 at 0.8628 0.8559 0.0272; neighbours 1 Sn at 2.52 Å, 1 In at 3.06 Å
Cl ×1 at 0.3872 0.3834 0.9946; neighbours 2 Sn at 2.63–3.39 Å, 2 In at 2.91–2.94 Å
Cl ×1 at 0.1666 0.1678 0.0293; neighbours 1 Sn at 2.57 Å, 1 In at 3.02 Å
Cl ×1 at 0.6182 0.6147 0.0098; neighbours 2 Sn at 2.74–3.13 Å, 2 In at 2.87–2.91 Å
Volume 137.3 Å³ per formula unit, formation energy -518 kJ/mol

### InSnCl3
Space group Cm (No. 8), 10 atoms in the conventional cell
Cell: a = 7.291 Å, b = 8.350 Å, c = 5.548 Å, β = 105.40 °
In ×2 at 0.5417 0.5000 0.0295; neighbours 3 Cl at 2.93 Å
Sn ×2 at 0.0227 0.5000 0.5124; neighbours 6 Cl at 2.58–3.07 Å
Cl ×4 at 0.7489 0.2922 0.4356; neighbours 2 Sn at 2.59–3.04 Å, 1 In at 2.93 Å
Cl ×2 at 0.9438 0.5000 0.0299; neighbours 2 Sn at 2.58–3.07 Å, 1 In at 2.93 Å
Volume 162.8 Å³ per formula unit, formation energy -492 kJ/mol